## Reaction energies between solids at 0 K (calculated, machine-learned potential)

Ga2O3 + 3 Tb2O3 ⟶ 2 Tb3GaO6
Formation energies (eV): Ga2O3 -11.388; Tb2O3 -19.273; Tb3GaO6 -34.947.
ΔE = 2×(-34.947) − 1×(-11.388) − 3×(-19.273) ≈ -0.69 ± 0.3 eV

3 RbBr + 2 MnBr2 ⟶ Rb3Mn2Br7
Formation energies (eV): RbBr -4.03; MnBr2 -3.97; Rb3Mn2Br7 -20.18.
ΔE = 1×(-20.18) − 3×(-4.03) − 2×(-3.97) = -0.15 ± 0.09 eV

Ge3N4 + 7 Ca3N2 ⟶ 3 Ca7GeN6
Formation energies (eV): Ge3N4 -1.181; Ca3N2 -4.216; Ca7GeN6 -12.327.
ΔE = 3×(-12.327) − 1×(-1.181) − 7×(-4.216) ≈ -6.29 ± 1.4 eV

MnS + 2 Tm2S3 ⟶ Tm4MnS7
Formation energies (eV): MnS -2.27; Tm2S3 -11.82; Tm4MnS7 -25.76.
ΔE = 1×(-25.76) − 1×(-2.27) − 2×(-11.82) = 0.15 ± 0.3 eV

SnI2 + TlI ⟶ TlSnI3
Formation energies (eV): SnI2 -1.555; TlI -1.280; TlSnI3 -2.884.
ΔE = 1×(-2.884) − 1×(-1.555) − 1×(-1.280) ≈ -0.05 ± 0.04 eV

WO3 + Dy2O3 ⟶ Dy2WO6
Formation energies (eV): WO3 -8.82; Dy2O3 -19.39; Dy2WO6 -29.65.
ΔE = 1×(-29.65) − 1×(-8.82) − 1×(-19.39) = -1.44 ± 0.15 eV

SrTe + EuTe ⟶ SrEuTe2
Formation energies (eV): SrTe -4.043; EuTe -4.002; SrEuTe2 -8.036.
ΔE = 1×(-8.036) − 1×(-4.043) − 1×(-4.002) ≈ 0.01 ± 0.12 eV

3 B2O3 + Y2O3 ⟶ 2 YB3O6
Formation energies (eV): B2O3 -13.42; Y2O3 -19.94; YB3O6 -30.99.
ΔE = 2×(-30.99) − 3×(-13.42) − 1×(-19.94) = -1.78 ± 0.3 eV

WO3 + Er2O3 ⟶ Er2WO6
Formation energies (eV): WO3 -8.82; Er2O3 -19.69; Er2WO6 -29.88.
ΔE = 1×(-29.88) − 1×(-8.82) − 1×(-19.69) = -1.37 ± 0.15 eV

2 KBr + NdBr3 ⟶ K2NdBr5
Formation energies (eV): KBr -4.01; NdBr3 -8.72; K2NdBr5 -17.09.
ΔE = 1×(-17.09) − 2×(-4.01) − 1×(-8.72) = -0.35 ± 0.06 eV


## Polymorphs of Ga2O3 (±7 meV/atom)

A) Cm, 51.6 Å³ per formula unit, relative energy 83 meV/atom; a = 9.968 Å, b = 5.903 Å, c = 14.047 Å, β = 92.4 °
   Ga: 4 to 6 O at 1.77–2.18 Å
   O: 3 to 4 Ga at 1.77–2.18 Å

B) P1, 61.4 Å³ per formula unit, relative energy 204 meV/atom; a = 9.659 Å, b = 9.991 Å, c = 10.221 Å, α = 93.8 °, β = 90.2 °, γ = 93.0 °
   Ga: 4 to 6 O at 1.76–2.21 Å
   O: 2 to 4 Ga at 1.76–2.21 Å

C) P1, 59.4 Å³ per formula unit, relative energy 201 meV/atom; a = 9.623 Å, b = 9.854 Å, c = 10.089 Å, α = 95.0 °, β = 94.3 °, γ = 91.0 °
   Ga: 4 to 5 O at 1.75–2.27 Å
   O: 2 to 4 Ga at 1.75–2.27 Å

D) C2/c, 70.2 Å³ per formula unit, relative energy 1962 meV/atom; a = 8.172 Å, b = 7.444 Å, c = 4.645 Å, β = 96.7 °
   Ga: 2 O at 2.02–2.09 Å, 2 Ga at 2.47 Å
   O: 1 to 2 O at 1.46 Å, 0 to 2 Ga at 2.02–2.09 Å

E) Pmma, 51.4 Å³ per formula unit, relative energy 68 meV/atom; a = 7.474 Å, b = 2.962 Å, c = 4.648 Å
   Ga: 4 to 6 O at 1.85–2.19 Å
   O: 3 to 4 Ga at 1.85–2.19 Å

F) P1, 62.1 Å³ per formula unit, relative energy 183 meV/atom; a = 9.895 Å, b = 9.922 Å, c = 10.228 Å, α = 86.0 °, β = 84.4 °, γ = 84.7 °
   Ga: 4 to 5 O at 1.79–2.21 Å
   O: 2 to 4 Ga at 1.79–2.21 Å

G) P1, 63.2 Å³ per formula unit, relative energy 196 meV/atom; a = 9.969 Å, b = 10.042 Å, c = 10.134 Å, α = 88.7 °, β = 85.6 °, γ = 88.0 °
   Ga: 4 to 6 O at 1.76–2.20 Å
   O: 2 to 4 Ga at 1.76–2.20 Å

H) C2/m, 51.9 Å³ per formula unit, relative energy 0 meV/atom; a = 12.209 Å, b = 3.029 Å, c = 5.782 Å, β = 103.8 °
   Ga: 4 to 6 O at 1.83–2.07 Å
   O: 3 to 4 Ga at 1.83–2.07 Å


## J3Ga5O12, J = La, Pr, Nd, Sm, Eu, Gd, Tb, Dy, Ho, Er, Tm and Lu, space group Ia-3d (No. 230) (±0.03 eV/atom)

{"compound": "La3Ga5O12", "a (Å)": "12.611", "volume per formula unit (Å³)": "250.7", "J–O distance (Å)": "2.44", "energy of formation (eV/atom)": "-2.890"}
{"compound": "Pr3Ga5O12", "a (Å)": "12.494", "volume per formula unit (Å³)": "243.8", "J–O distance (Å)": "2.41", "energy of formation (eV/atom)": "-2.896"}
{"compound": "Nd3Ga5O12", "a (Å)": "12.454", "volume per formula unit (Å³)": "241.5", "J–O distance (Å)": "2.40", "energy of formation (eV/atom)": "-2.908"}
{"compound": "Sm3Ga5O12", "a (Å)": "12.381", "volume per formula unit (Å³)": "237.2", "J–O distance (Å)": "2.38", "energy of formation (eV/atom)": "-2.918"}
{"compound": "Eu3Ga5O12", "a (Å)": "12.357", "volume per formula unit (Å³)": "235.8", "J–O distance (Å)": "2.37", "energy of formation (eV/atom)": "-2.789"}
{"compound": "Gd3Ga5O12", "a (Å)": "12.326", "volume per formula unit (Å³)": "234.1", "J–O distance (Å)": "2.36", "energy of formation (eV/atom)": "-2.932"}
{"compound": "Tb3Ga5O12", "a (Å)": "12.288", "volume per formula unit (Å³)": "231.9", "J–O distance (Å)": "2.35", "energy of formation (eV/atom)": "-2.947"}
{"compound": "Dy3Ga5O12", "a (Å)": "12.260", "volume per formula unit (Å³)": "230.4", "J–O distance (Å)": "2.34", "energy of formation (eV/atom)": "-2.957"}
{"compound": "Ho3Ga5O12", "a (Å)": "12.229", "volume per formula unit (Å³)": "228.6", "J–O distance (Å)": "2.33", "energy of formation (eV/atom)": "-2.969"}
{"compound": "Er3Ga5O12", "a (Å)": "12.205", "volume per formula unit (Å³)": "227.2", "J–O distance (Å)": "2.33", "energy of formation (eV/atom)": "-2.977"}
{"compound": "Tm3Ga5O12", "a (Å)": "12.178", "volume per formula unit (Å³)": "225.7", "J–O distance (Å)": "2.32", "energy of formation (eV/atom)": "-2.973"}
{"compound": "Lu3Ga5O12", "a (Å)": "12.132", "volume per formula unit (Å³)": "223.2", "J–O distance (Å)": "2.31", "energy of formation (eV/atom)": "-2.964"}


## Coordination of Ga by O alone, 4533 crystal sites

neighbours,share
4,24%
5,15%
6,60%